Relaxed crystal structures (calculated, from a machine-learned potential, ±0.03 eV per atom)

### ZnEr2Te2S2O14
Space group P-1 (No. 2), 21 atoms in the conventional cell
Cell: a = 5.203 Å, b = 7.757 Å, c = 8.005 Å, α = 63.96 °, β = 73.18 °, γ = 85.14 °
Er ×2 at 0.9235 0.7486 0.9837
Zn ×1 at 0.0000 0.0000 0.5000
Te ×2 at 0.4866 0.7261 0.6622
S ×2 at 0.2432 0.7532 0.2508
O ×2 at 0.1169 0.5903 0.2516
O ×2 at 0.1315 0.7676 0.4338
O ×2 at 0.5342 0.7338 0.2174
O ×2 at 0.1798 0.9245 0.0880
O ×2 at 0.2493 0.5584 0.8951
O ×2 at 0.7227 0.8051 0.7545
O ×2 at 0.2512 0.9238 0.6692
Volume 277.5 Å³ per formula unit, formation energy −45.91 eV per formula unit

---

### MgCo3MnO8
Space group C2 (No. 5), 26 atoms in the conventional cell
Cell: a = 9.641 Å, b = 5.585 Å, c = 6.836 Å, β = 134.75 °
Mg ×2 at 0.0000 0.7461 0.5000
Mn ×2 at 0.0000 0.9928 0.0000
Co ×2 at 0.5000 0.0016 0.0000
Co ×4 at 0.2619 0.7461 0.0268
O ×4 at 0.8127 0.2467 0.8040
O ×4 at 0.8172 0.7439 0.7928
O ×4 at 0.5644 0.4825 0.7924
O ×4 at 0.0662 0.5096 0.7962
Volume 130.7 Å³ per formula unit, formation energy −20.88 eV per formula unit

Relaxed crystal structures (±0.05 eV per atom)

### Co3Se4
Space group C2/m (No. 12), 14 atoms in the conventional cell
Cell: a = 11.848 Å, b = 3.541 Å, c = 6.092 Å, β = 119.01 °
Co ×4 at 0.7631 0.0000 0.7825; neighbours 6 Se at 2.34–2.49 Å
Co ×2 at 0.0000 0.5000 0.5000; neighbours 6 Se at 2.42 Å
Se ×4 at 0.6337 0.5000 0.4757; neighbours 5 Co at 2.42–2.49 Å
Se ×4 at 0.8794 0.5000 0.0462; neighbours 4 Co at 2.34–2.42 Å
Volume 111.8 Å³ per formula unit, formation energy -2.71 eV per formula unit

### Dy6MnSi2S14
Space group P3 (No. 143), 23 atoms in the conventional cell
Cell: a = 9.827 Å, c = 5.595 Å
Dy ×3 at 0.3078 0.1020 0.7500; neighbours 8 S at 2.75–3.09 Å
Dy ×3 at 0.0247 0.5638 0.2455; neighbours 8 S at 2.74–3.04 Å
Mn ×1 at 0.6667 0.3333 0.5175; neighbours 6 S at 2.56–2.58 Å
Si ×1 at 0.0000 0.0000 0.1645; neighbours 4 S at 2.08–2.13 Å
Si ×1 at 0.3333 0.6667 0.6577; neighbours 4 S at 2.09–2.13 Å
S ×1 at 0.0000 0.0000 0.5371; neighbours 1 Si at 2.08 Å, 3 Dy at 2.92 Å
S ×1 at 0.3333 0.6667 0.0309; neighbours 1 Si at 2.09 Å, 3 Dy at 2.93 Å
S ×3 at 0.4140 0.1723 0.2771; neighbours 1 Mn at 2.56 Å, 4 Dy at 2.74–3.09 Å
S ×3 at 0.9190 0.4963 0.7636; neighbours 1 Mn at 2.58 Å, 4 Dy at 2.75–3.04 Å
S ×3 at 0.1458 0.2269 0.0139; neighbours 1 Si at 2.13 Å, 3 Dy at 2.77–2.92 Å
S ×3 at 0.1875 0.4396 0.5087; neighbours 1 Si at 2.13 Å, 3 Dy at 2.77–2.94 Å
Volume 467.9 Å³ per formula unit, formation energy -44.08 eV per formula unit
Same arrangement of atoms: MgHo6Ge2S14, La6FeSi2S14, CdSm6Ge2S14, CdPr6Si2S14

### KAl2H5P2O11
Space group P2_12_12_1 (No. 19), 84 atoms in the conventional cell
Cell: a = 9.157 Å, b = 9.604 Å, c = 9.717 Å
K ×4 at 0.7645 0.9478 0.1525; neighbours 10 O at 2.75–3.25 Å
Al ×4 at 0.5873 0.2596 0.3512; neighbours 5 O at 1.78–1.88 Å
Al ×4 at 0.1445 0.9968 0.1963; neighbours 6 O at 1.85–1.97 Å
P ×4 at 0.9153 0.1915 0.3638; neighbours 4 O at 1.52–1.54 Å
P ×4 at 0.4190 0.9710 0.3772; neighbours 4 O at 1.52–1.56 Å
H ×4 at 0.8003 0.7463 0.3904; neighbours 1 O at 0.99 Å
H ×4 at 0.6626 0.6799 0.3103; neighbours 1 O at 0.97 Å
H ×4 at 0.5621 0.1963 0.0540; neighbours 1 O at 0.97 Å
H ×4 at 0.5486 0.0934 0.9304; neighbours 1 O at 0.97 Å
H ×4 at 0.6890 0.4502 0.4892; neighbours 1 O at 0.97 Å
O ×4 at 0.0523 0.8242 0.2150; neighbours 1 P at 1.52 Å, 1 Al at 1.87 Å, 1 K at 2.95 Å
O ×4 at 0.7509 0.1553 0.3621; neighbours 1 P at 1.54 Å, 1 Al at 1.81 Å, 2 K at 2.85–2.99 Å
O ×4 at 0.5408 0.7937 0.0150; neighbours 1 P at 1.53 Å, 1 Al at 1.78 Å, 1 K at 2.86 Å
O ×4 at 0.9915 0.0673 0.2994; neighbours 1 P at 1.52 Å, 1 Al at 1.85 Å, 1 K at 2.77 Å
O ×4 at 0.2529 0.9761 0.3594; neighbours 1 P at 1.53 Å, 1 Al at 1.88 Å
O ×4 at 0.4756 0.8333 0.3104; neighbours 1 P at 1.56 Å, 1 Al at 1.82 Å, 1 K at 3.25 Å
O ×4 at 0.0435 0.0334 0.0297; neighbours 1 P at 1.52 Å, 1 Al at 1.90 Å, 1 K at 2.94 Å
O ×4 at 0.4910 0.0938 0.3036; neighbours 1 P at 1.53 Å, 1 Al at 1.88 Å, 1 K at 3.22 Å
O ×4 at 0.6941 0.4191 0.3940; neighbours 1 H at 0.97 Å, 2 Al at 1.86 Å
O ×4 at 0.7683 0.6835 0.3158; neighbours 2 H at 0.97–0.99 Å, 1 Al at 1.97 Å, 1 K at 2.99 Å
O ×4 at 0.6180 0.1373 0.9922; neighbours 2 H at 0.97 Å, 1 K at 2.75 Å
Volume 213.6 Å³ per formula unit, formation energy -49.05 eV per formula unit

### Mg3As2
Space group P-3m1 (No. 164), 5 atoms in the conventional cell
Cell: a = 4.247 Å, c = 6.690 Å
Mg ×2 at 0.6667 0.3333 0.3578; neighbours 4 As at 2.59–2.75 Å, 6 Mg at 3.10–3.43 Å
Mg ×1 at 0.0000 0.0000 0.0000; neighbours 6 As at 2.90 Å, 6 Mg at 3.43 Å
As ×2 at 0.6667 0.3333 0.7682; neighbours 7 Mg at 2.59–2.90 Å
Volume 104.5 Å³ per formula unit, formation energy -3.85 eV per formula unit

### Mn3O5F
Space group Cm (No. 8), 36 atoms in the conventional cell
Cell: a = 8.632 Å, b = 6.174 Å, c = 7.116 Å, β = 113.29 °
Mn ×2 at 0.3231 0.0000 0.8431; neighbours 5 O at 1.80–1.90 Å, 1 F at 2.03 Å
Mn ×2 at 0.6742 0.0000 0.6743; neighbours 5 O at 1.80–1.91 Å, 1 F at 1.95 Å, 1 Mn at 2.77 Å
Mn ×2 at 0.3469 0.0000 0.3132; neighbours 4 O at 1.88–1.97 Å, 2 F at 2.00–2.18 Å
Mn ×2 at 0.6687 0.0000 0.1693; neighbours 6 O at 1.88–1.95 Å
Mn ×2 at 0.9985 0.0000 0.5017; neighbours 5 O at 1.90–2.05 Å, 1 F at 2.09 Å
Mn ×2 at 0.9905 0.0000 0.9897; neighbours 5 O at 1.80–1.90 Å, 1 F at 1.94 Å, 1 Mn at 2.77 Å
O ×4 at 0.6692 0.3041 0.6664; neighbours 3 Mn at 1.87–1.91 Å
O ×4 at 0.3360 0.3034 0.3281; neighbours 3 Mn at 1.88–1.90 Å
O ×2 at 0.7640 0.0000 0.9628; neighbours 3 Mn at 1.89–1.95 Å
O ×2 at 0.8940 0.0000 0.7143; neighbours 3 Mn at 1.80–2.05 Å
O ×2 at 0.2152 0.0000 0.0144; neighbours 3 Mn at 1.80–1.97 Å
O ×2 at 0.5803 0.0000 0.3820; neighbours 3 Mn at 1.88–1.95 Å
O ×4 at 0.4939 0.1935 0.0075; neighbours 3 Mn at 1.90–1.91 Å
F ×2 at 0.1066 0.0000 0.2851; neighbours 3 Mn at 1.94–2.09 Å
F ×2 at 0.4399 0.0000 0.6459; neighbours 3 Mn at 1.95–2.18 Å
Volume 87.1 Å³ per formula unit, formation energy -17.76 eV per formula unit

### Pd5SnP
Space group P4/mmm (No. 123), 7 atoms in the conventional cell
Cell: a = 3.922 Å, c = 6.890 Å
Sn ×1 at 0.5000 0.5000 0.0000; neighbours 12 Pd at 2.77–2.84 Å
P ×1 at 0.0000 0.0000 0.5000; neighbours 8 Pd at 2.41 Å
Pd ×4 at 0.0000 0.5000 0.2974; neighbours 2 P at 2.41 Å, 7 Pd at 2.77–2.84 Å, 2 Sn at 2.84 Å
Pd ×1 at 0.0000 0.0000 0.0000; neighbours 4 Sn at 2.77 Å, 8 Pd at 2.84 Å
Volume 106.0 Å³ per formula unit, formation energy -4.21 eV per formula unit
Same arrangement of atoms: Pt5TlSi, Pt5InSi, Pt5AgP, Pt5SiSn

### PrMn4Al8
Space group I4/mmm (No. 139), 26 atoms in the conventional cell
Cell: a = 8.910 Å, c = 5.205 Å
Pr ×2 at 0.0000 0.0000 0.0000; neighbours 12 Al at 3.05–3.30 Å, 8 Mn at 3.41 Å
Mn ×8 at 0.7500 0.7500 0.2500; neighbours 8 Al at 2.59–2.71 Å, 2 Mn at 2.60 Å, 2 Pr at 3.41 Å
Al ×8 at 0.5000 0.8420 0.5000; neighbours 4 Mn at 2.71 Å, 5 Al at 2.80–2.81 Å, 1 Pr at 3.05 Å
Al ×8 at 0.5000 0.2726 0.0000; neighbours 4 Mn at 2.59 Å, 6 Al at 2.80–2.86 Å, 2 Pr at 3.30 Å
Volume 206.6 Å³ per formula unit, formation energy -4.41 eV per formula unit
Same arrangement of atoms: SmMn4Al8, LuMn4Al8, HoCr4Al8, DyCu4Al8

### ZrNbN2
Space group R-3m (No. 166), 12 atoms in the conventional cell
Cell: a = 3.173 Å, c = 15.407 Å
Zr ×3 at 0.3333 0.6667 0.1667; neighbours 6 N at 2.24 Å
Nb ×3 at 0.6667 0.3333 0.3333; neighbours 6 N at 2.23 Å
N ×6 at 0.6667 0.3333 0.0831; neighbours 3 Nb at 2.23 Å, 3 Zr at 2.24 Å
Volume 44.8 Å³ per formula unit, formation energy -5.94 eV per formula unit
Same arrangement of atoms: AgBiTe2, Y2PS, AgInTe2, NaSmS2